Crystal structures (computed, ±1.2 kcal/mol per atom)

Mo2WTe2Se2S2
Space group P3m1 (No. 156), 9 atoms in the conventional cell
Cell: a = 3.309 Å, c = 29.372 Å
Te ×1; neighbours 3 W at 2.69 Å, 6 Te at 3.31 Å
Te ×1; neighbours 3 W at 2.69 Å, 6 Te at 3.31 Å
Mo ×1; neighbours 6 S at 2.44 Å
Mo ×1; neighbours 6 Se at 2.53 Å
W ×1; neighbours 6 Te at 2.69 Å, 6 W at 3.31 Å
Se ×1; neighbours 3 Mo at 2.53 Å
Se ×1; neighbours 3 Mo at 2.53 Å
S ×1; neighbours 3 Mo at 2.44 Å
S ×1; neighbours 3 Mo at 2.44 Å
Volume 278.5 Å³ per formula unit, formation energy -111 kcal/mol

---

In7Cl9
Space group Pa-3 (No. 205), 64 atoms in the conventional cell
Cell: a = 12.061 Å
In ×24; neighbours 5 Cl at 2.87–3.31 Å
In ×4; neighbours 6 Cl at 2.51 Å
Cl ×24; neighbours 4 In at 2.51–3.31 Å
Cl ×8; neighbours 3 In at 2.87 Å
Cl ×4; neighbours 6 In at 3.14 Å
Volume 438.6 Å³ per formula unit, formation energy -396 kcal/mol
Same arrangement of atoms: In7Br9

---

MgPdAu2
Space group Fm-3m (No. 225), 16 atoms in the conventional cell
Cell: a = 6.371 Å
Mg ×4; neighbours 8 Au at 2.76 Å, 6 Pd at 3.19 Å
Pd ×4; neighbours 8 Au at 2.76 Å, 6 Mg at 3.19 Å
Au ×8; neighbours 4 Pd at 2.76 Å, 4 Mg at 2.76 Å, 6 Au at 3.19 Å
Volume 64.7 Å³ per formula unit, formation energy -38 kcal/mol
Same arrangement of atoms: Ta2WOs, Ti2ReOs, Sc2RhPt, BeCrFe2